# Crystal structure (calculated, machine-learned potential, ±5 kJ/mol per atom)

HgN
Space group P6_3mc (No. 186), 4 atoms in the conventional cell
Cell: a = 3.546 Å, c = 6.103 Å
Hg ×2 at 0.3333 0.6667 0.0106
N ×2 at 0.3333 0.6667 0.3645
Volume 33.2 Å³ per formula unit, formation energy 324 kJ/mol
Same arrangement of atoms: GaSb, BeTe, CdSe, ZnS